# Relaxed crystal structures (calculated, from a machine-learned potential, ±5 kJ/mol per atom)

### WCl2O2
Space group Amm2 (No. 38), 10 atoms in the conventional cell
Cell: a = 7.850 Å, b = 5.449 Å, c = 5.496 Å
W ×2 at 0.5000 0.5000 0.0531; neighbours 4 O at 1.74–2.14 Å, 2 Cl at 2.29 Å
Cl ×4 at 0.2148 0.5000 0.9690; neighbours 1 W at 2.29 Å
O ×4 at 0.5000 0.7528 0.7547; neighbours 2 W at 1.74–2.14 Å
Volume 117.5 Å³ per formula unit, formation energy -797 kJ/mol

---

### CaAl2H8
Space group P-62m (No. 189), 33 atoms in the conventional cell
Cell: a = 10.228 Å, c = 3.564 Å
Ca ×1 at 0.0000 0.0000 0.0000; neighbours 12 H at 2.19–2.78 Å
Ca ×2 at 0.3333 0.6667 0.5000; neighbours 9 H at 2.15–2.35 Å
Al ×3 at 0.2822 0.0000 0.5000; neighbours 5 H at 1.59–1.78 Å
Al ×3 at 0.6129 0.0000 0.0000; neighbours 5 H at 1.60–1.79 Å
H ×6 at 0.1601 0.4325 0.5000; neighbours 1 Al at 1.59 Å, 1 Ca at 2.15 Å
H ×3 at 0.2721 0.0000 0.0000; neighbours 2 Al at 1.78 Å, 1 Ca at 2.78 Å
H ×3 at 0.1250 0.0000 0.5000; neighbours 1 Al at 1.61 Å, 2 Ca at 2.19 Å
H ×3 at 0.5933 0.0000 0.5000; neighbours 2 Al at 1.79 Å
H ×3 at 0.7695 0.0000 0.0000; neighbours 1 Al at 1.60 Å, 1 Ca at 2.36 Å
H ×6 at 0.1670 0.6228 0.0000; neighbours 1 Al at 1.66 Å, 2 Ca at 2.35 Å
Volume 107.6 Å³ per formula unit, formation energy -231 kJ/mol